Crystal structures (calculated, ±5 kJ/mol per atom)

BaInZrTiO6
Space group F-43m (No. 216), 40 atoms in the conventional cell
Cell: a = 8.062 Å
Ba ×4; neighbours 12 O at 2.85 Å
Zr ×4; neighbours 6 O at 2.08 Å
Ti ×4; neighbours 6 O at 1.95 Å
In ×4; neighbours 12 O at 2.85 Å
O ×24; neighbours 1 Ti at 1.95 Å, 1 Zr at 2.08 Å, 2 In at 2.85 Å, 2 Ba at 2.85 Å
Volume 131.0 Å³ per formula unit, formation energy -2827 kJ/mol
Same arrangement of atoms: KLaGdSbO6, KLaFeBiO6, KBiVWO6, NaYSnWO6

---

NaSrCeMnO6
Space group F-43m (No. 216), 40 atoms in the conventional cell
Cell: a = 8.078 Å
Na ×4; neighbours 12 O at 2.86 Å
Sr ×4; neighbours 12 O at 2.86 Å
Ce ×4; neighbours 6 O at 2.17 Å
Mn ×4; neighbours 6 O at 1.86 Å
O ×24; neighbours 1 Mn at 1.86 Å, 1 Ce at 2.17 Å, 2 Na at 2.86 Å, 2 Sr at 2.86 Å
Volume 131.8 Å³ per formula unit, formation energy -2378 kJ/mol
Same arrangement of atoms: KInHfWO6, BaCaTbBiO6, BaTbEuSbO6, KCaEuSeO6

---

Na2In8SiS11O48
Space group P1 (No. 1), 210 atoms in the conventional cell
Cell: a = 8.470 Å, b = 14.636 Å, c = 23.171 Å, α = 90.08 °, β = 90.21 °, γ = 90.05 °
Na: neighbours 5 to 7 O at 2.19–3.03 Å
In: neighbours 6 O at 1.95–2.29 Å
Si: neighbours 4 O at 1.58–1.64 Å
S: neighbours 4 O at 1.44–1.49 Å
O: neighbours 0 to 1 S at 1.44–1.49 Å, 1 In at 1.95–2.29 Å, 0 to 1 Na at 2.19–3.03 Å, 0 to 1 Si at 1.58–1.64 Å
Volume 957.5 Å³ per formula unit, formation energy -12071 kJ/mol

---

DyAg
Space group Pm-3m (No. 221), 2 atoms in the conventional cell
Cell: a = 3.593 Å
Dy ×1; neighbours 8 Ag at 3.11 Å, 6 Dy at 3.59 Å
Ag ×1; neighbours 8 Dy at 3.11 Å, 6 Ag at 3.59 Å
Volume 46.4 Å³ per formula unit, formation energy -55 kJ/mol
Same arrangement of atoms: ZrRu, ScCd, MnAl, LaV